# Reactions of solids, 0 K (calculated, machine-learned potential)

3 ZnO + 2 LaI3 = 3 ZnI2 + La2O3   −0.41 ± 0.2 eV
6 AgF + La2Te3 = 3 Ag2Te + 2 LaF3   −14.94 ± 0.5 eV
3 BeSe + Lu2Te3 = 3 BeTe + Lu2Se3   0.26 ± 0.3 eV
2 Al2O3 + 3 ZrI4 = 4 AlI3 + 3 ZrO2   3.67 ± 0.4 eV
3 K2O + 2 ScBr3 = 6 KBr + Sc2O3   −18.36 ± 0.3 eV
2 K3N + 3 MgTe = 3 K2Te + Mg3N2   −12.61 ± 0.5 eV
2 AgCl + BaI2 = 2 AgI + BaCl2   −1.29 ± 0.05 eV
Zn3N2 + Lu2Te3 = 3 ZnTe + 2 LuN   −3.53 ± 0.3 eV
2 AlCl3 + Sc2O3 = Al2O3 + 2 ScCl3   −2.52 ± 0.2 eV
3 Cs2Te + 2 YI3 = 6 CsI + Y2Te3   −5.95 ± 0.5 eV

---

3 BaI2 + 2 LaBr3 → 3 BaBr2 + 2 LaI3
Formation energies (kJ/mol): BaI2 -610.22; LaBr3 -884.98; BaBr2 -747.46; LaI3 -673.29.
ΔE = 3×(-747.46) + 2×(-673.29) − 3×(-610.22) − 2×(-884.98) ≈ 12 ± 12 kJ/mol

4 LaBr3 + 3 ZrO2 → 2 La2O3 + 3 ZrBr4
Formation energies (kJ/mol): LaBr3 -885; ZrO2 -1100; La2O3 -1792; ZrBr4 -697.
ΔE = 2×(-1792) + 3×(-697) − 4×(-885) − 3×(-1100) = 1165 ± 40 kJ/mol